# Lowest-energy products of mixtures of solids, 0 K (calculated)

Rb2Te + Na: no products of lower energy found
CsBr + AlBr3 -> CsAlBr4   -19 ± 1 kcal/mol
YbBr3 + RuBr3: no products of lower energy found
Li2O + Ir: no products of lower energy found
2 NbI5 + 5 Cd -> 2 Nb + 5 CdI2   -113 ± 8 kcal/mol
YbBr3 + ScBr3: no products of lower energy found
6 HF + 2 Al -> 3 H2 + 2 AlF3   -271 ± 17 kcal/mol
SiS2 + Li2S -> Li2SiS3   -11 ± 3 kcal/mol

3 Hg2F2 + 2 Cr ⟶ 6 Hg + 2 CrF3   -8.62 ± 0.3 eV
AlI3 + 2 Rh ⟶ RhAl + RhI3   -0.44 ± 0.12 eV
Al2S3 + 2 Nd ⟶ 2 Al + Nd2S3   -5.49 ± 0.2 eV
Ho2Te3 + Lu2Te3: no products of lower energy found
NdBr3 + PbBr2: no products of lower energy found
2 MoF6 + 6 Hg ⟶ 3 Hg2F2 + 2 MoF3   -0.66 ± 0.4 eV